# Lowest-energy products of mixtures of solids, 0 K (calculated, from a machine-learned potential)

TmCl3 + ErCl3: no products of lower energy found
Np2S5 + GeS2: no products of lower energy found
MnSe + 2 K → Mn + K2Se   -44 ± 4 kcal/mol
SnSe + Gd2Se3: no products of lower energy found
3 FeI2 + 2 Dy → 3 Fe + 2 DyI3   -197 ± 5 kcal/mol
ZnF2 + VF5: no products of lower energy found
HBr + ScBr3: no products of lower energy found
Zr3N4 + GaN: no products of lower energy found

TmCl3 + Ag: no products of lower energy found
TbCl3 + AsCl3: no products of lower energy found

TmCl3 + BCl3: no products of lower energy found
Ga2O3 + Mo: no products of lower energy found
SrTe + MoTe2: no products of lower energy found
2 GaBr3 + 3 Pb = 2 Ga + 3 PbBr2   -0.49 ± 0.2 eV
ThSe2 + Li2Se: no products of lower energy found
H2O + PtO2: no products of lower energy found
GeBr2 + 2 FeBr3 = 2 FeBr2 + GeBr4   -1.46 ± 0.08 eV
MoTe2 + W: no products of lower energy found
USe3 + Cr2Se3: no products of lower energy found
15 PbCl4 + 12 Nb = Pb + 4 Nb3Cl8 + 14 PbCl2   -65.14 ± 0.8 eV

# Bond lengths by coordination number

bond: Tm(III)–Cl
neighbours: 6
average length, median (Å): 2.58
average length, middle 80% (Å): 2.57–2.61
crystals: 22
example: CsRb2TmCl6